# Ti6O11 polymorphs (calculated, from a machine-learned potential, ±3 kcal/mol)

A) C2/m, 190.9 Å³ per formula unit, energy above the lowest 6.5 kcal/mol; a = 9.781 Å, b = 3.754 Å, c = 20.813 Å, β = 92.3 °
   Ti: 6 O at 1.83–2.28 Å, 0 to 2 Ti at 2.73–2.81 Å
   O: 3 to 4 Ti at 1.83–2.28 Å
B) P-1, 177.1 Å³ per formula unit, energy above the lowest 0.0 kcal/mol; a = 5.530 Å, b = 7.103 Å, c = 9.691 Å, α = 89.9 °, β = 79.5 °, γ = 71.5 °
   Ti: 6 O at 1.82–2.20 Å, 0 to 2 Ti at 2.81–2.89 Å
   O: 3 to 4 Ti at 1.82–2.20 Å

* * *

# TiAl polymorphs (±0.3 kcal/mol)

A) P4/mmm, 32.2 Å³ per formula unit, energy above the lowest 0.0 kcal/mol; a = 2.815 Å, c = 4.065 Å
   Ti (0.500, 0.500, 0.500): 8 Ti at 2.82–3.98 Å, 8 Al at 2.84 Å
   Al (0.000, 0.000, 0.000): 4 Al at 2.82 Å, 8 Ti at 2.84 Å
B) P-6m2, 33.3 Å³ per formula unit, energy above the lowest 7.1 kcal/mol; a = 2.894 Å, c = 4.591 Å
   Ti (0.333, 0.667, 0.000): 6 Al at 2.84 Å, 6 Ti at 2.89 Å
   Al (0.667, 0.333, 0.500): 6 Ti at 2.84 Å, 6 Al at 2.89 Å
C) Pm-3m, 32.0 Å³ per formula unit, energy above the lowest 6.6 kcal/mol; a = 3.176 Å
   Ti (0.000, 0.000, 0.000): 8 Al at 2.75 Å, 6 Ti at 3.18 Å
   Al (0.500, 0.500, 0.500): 8 Ti at 2.75 Å

* * *

# TiAl2 polymorphs (±1.9 kJ/mol)

1) Cmmm, 47.3 Å³ per formula unit, energy above the lowest 0.7 kJ/mol
   Ti: 10 Al at 2.72–2.88 Å, 7 Ti at 3.01–3.99 Å
   Al: 4 Ti at 2.72 Å, 8 Al at 2.79–2.89 Å
   Al: 4 Ti at 2.75 Å, 8 Al at 2.79–2.87 Å
   Al: 6 Al at 2.71–2.89 Å, 6 Ti at 2.80–2.88 Å
2) I4_1/amd, 47.3 Å³ per formula unit, energy above the lowest 0.0 kJ/mol
   Ti: 10 Al at 2.73–2.87 Å, 7 Ti at 3.03–3.95 Å
   Al: 6 Al at 2.72–2.88 Å, 6 Ti at 2.80–2.87 Å
   Al: 4 Ti at 2.73 Å, 8 Al at 2.79–2.88 Å

* * *

# TiAs polymorphs (±7 meV/atom)

a) P6_3/mmc, 34.9 Å³ per formula unit, relative energy 17 meV/atom; a = 3.633 Å, c = 6.109 Å
   Ti (0.000, 0.000, 0.500): 6 As at 2.59 Å, 8 Ti at 3.05–3.63 Å
   As (0.667, 0.333, 0.750): 6 Ti at 2.59 Å
b) P6_3/mmc, 35.0 Å³ per formula unit, relative energy 248 meV/atom; a = 3.551 Å, c = 6.415 Å
   Ti (0.667, 0.333, 0.750): 6 As at 2.60 Å, 12 Ti at 3.55–3.81 Å
   As (0.000, 0.000, 0.500): 6 Ti at 2.60 Å
c) P6_3/mmc, 34.3 Å³ per formula unit, relative energy 0 meV/atom; a = 3.633 Å, c = 12.008 Å
   Ti (0.333, 0.667, 0.118): 6 As at 2.53–2.63 Å, 10 Ti at 3.18–3.63 Å
   As (0.000, 0.000, 0.000): 6 Ti at 2.53 Å
   As (0.333, 0.667, 0.750): 6 Ti at 2.63 Å

* * *

# TiAs2 polymorphs (±1.9 kJ/mol)

A) Pnnm, 50.7 Å³ per formula unit, relative energy 0.0 kJ/mol; a = 8.895 Å, b = 13.161 Å, c = 3.466 Å
   Ti: 8 to 9 As at 2.60–3.02 Å, 4 to 5 Ti at 3.09–3.62 Å
   As: 3 to 6 Ti at 2.60–3.02 Å, 1 to 4 As at 2.51–2.73 Å

B) P-1, 54.4 Å³ per formula unit, relative energy 63.7 kJ/mol; a = 3.604 Å, b = 8.803 Å, c = 13.803 Å, α = 87.8 °, β = 89.5 °, γ = 84.4 °
   Ti: 7 to 8 As at 2.53–2.92 Å, 3 to 5 Ti at 2.90–3.80 Å
   As: 1 to 2 As at 2.46–2.72 Å, 2 to 5 Ti at 2.53–2.92 Å

* * *

# TiAs2O7 polymorphs (±7 meV/atom)

1) C2/c, 123.7 Å³ per formula unit, energy above the lowest 1 meV/atom; a = 6.849 Å, b = 7.908 Å, c = 9.416 Å, β = 104.1 °
   Ti: 6 O at 1.91–1.96 Å
   As: 4 O at 1.66–1.74 Å
   O: 1 to 2 As at 1.66–1.74 Å, 0 to 1 Ti at 1.91–1.96 Å

2) P2_1/c, 132.9 Å³ per formula unit, energy above the lowest 0 meV/atom; a = 5.069 Å, b = 12.848 Å, c = 9.508 Å, β = 120.9 °
   Ti: 6 O at 1.91–1.97 Å
   As: 4 O at 1.66–1.74 Å
   O: 1 to 2 As at 1.66–1.74 Å, 0 to 1 Ti at 1.91–1.97 Å

3) P2_1/c, 140.2 Å³ per formula unit, energy above the lowest 108 meV/atom; a = 6.556 Å, b = 9.491 Å, c = 9.162 Å, β = 100.4 °
   Ti: 5 O at 1.82–1.95 Å
   As: 4 to 5 O at 1.64–1.90 Å
   O: 1 to 2 As at 1.64–1.90 Å, 0 to 1 Ti at 1.82–1.95 Å